# Mixtures of solids and their lowest-energy products at 0 K (calculated)

GdN + CeN: no products of lower energy found

TlBr + Fe: no products of lower energy found

3 MnF4 + 2 In -> 2 InF3 + 3 MnF2
Formation energies (eV): MnF4 -11.49; In 0.00; InF3 -10.99; MnF2 -8.97.
ΔE = 2×(-10.99) + 3×(-8.97) − 3×(-11.49) − 2×(0.00) = -14.42 ± 0.3 eV

PmBr3 + IrBr3: no products of lower energy found

HoBr3 + PmBr3: no products of lower energy found

SrTe + U: no products of lower energy found


RbI + Ta: no products of lower energy found
Dy2Se3 + Na2Se -> 2 NaDySe2   −113 ± 20 kJ/mol
PdO + SiO2: no products of lower energy found
AsBr3 + Y -> As + YBr3   −647 ± 10 kJ/mol
4 SnTe + 5 Mo -> 2 MoSn2 + Mo3Te4   −8 ± 50 kJ/mol
LiF + Eu: no products of lower energy found
5 WO3 + 12 Na -> 2 W + 3 Na4WO5   −2044 ± 60 kJ/mol
CdS + Ac2S3: no products of lower energy found


Nd2Te3 + Ag: no products of lower energy found
InBr3 + SmBr3: no products of lower energy found
BaSe + Fe: no products of lower energy found
TmI3 + SnI2: no products of lower energy found
AcCl3 + TlCl3: no products of lower energy found
3 Re2O7 + 2 Rh -> 5 ReO3 + Rh2ReO6   -54 ± 13 kcal/mol
Ce2S3 + TiS2: no products of lower energy found
HgTe + Sm2Te3: no products of lower energy found
Tm2S3 + 2 Gd -> Tm + 2 GdS + TmS   -43 ± 6 kcal/mol
HoF3 + FeF3: no products of lower energy found